# Isostructural TlRS2, R = Nd, Sm, Eu, Gd, Tb, Dy, Ho, Er, Tm, Yb and Lu, R-3m (No. 166) (calculated, from a machine-learned potential, ±3 kJ/mol per atom)

| compound | a (Å) | c (Å) | R–S distance (Å) | formation energy from the elements (kJ/mol) |
| --- | --- | --- | --- | --- |
| TlNdS2 | 4.121 | 22.120 | 2.82 | -630 |
| TlSmS2 | 4.077 | 22.159 | 2.79 | -629 |
| TlEuS2 | 4.062 | 22.125 | 2.78 | -542 |
| TlGdS2 | 4.027 | 22.247 | 2.77 | -634 |
| TlTbS2 | 4.004 | 22.250 | 2.75 | -638 |
| TlDyS2 | 4.001 | 22.220 | 2.74 | -643 |
| TlHoS2 | 3.984 | 22.237 | 2.73 | -644 |
| TlErS2 | 3.966 | 22.241 | 2.72 | -647 |
| TlTmS2 | 3.948 | 22.274 | 2.71 | -641 |
| TlYbS2 | 3.930 | 22.218 | 2.70 | -575 |
| TlLuS2 | 3.904 | 22.311 | 2.69 | -637 |

---

# Isostructural TlCdL3, L = Cl, Br and I, Pnma (No. 62)

- TlCdCl3: a 8.869 Å, b 3.932 Å, c 14.642 Å, energy of formation -619 kJ/mol
- TlCdBr3: a 9.322 Å, b 4.085 Å, c 15.201 Å, energy of formation -484 kJ/mol
- TlCdI3: a 10.085 Å, b 4.344 Å, c 16.015 Å, energy of formation -333 kJ/mol

---

# Isostructural TlXP2Se6, X = Sm, Tb, Dy and Er, P2_1 (No. 4) (±0.03 eV per atom)

- TlSmP2Se6: a 6.754 Å, b 7.574 Å, c 10.094 Å, β 91.1 °, volume per formula unit 258.1 Å³, X–Se distance 3.01 Å, formation energy -7.48 eV per formula unit
- TlTbP2Se6: a 6.723 Å, b 7.519 Å, c 10.108 Å, β 91.2 °, volume per formula unit 255.4 Å³, X–Se distance 2.96 Å, formation energy -7.39 eV per formula unit
- TlDyP2Se6: a 6.711 Å, b 7.502 Å, c 10.113 Å, β 91.3 °, volume per formula unit 254.5 Å³, X–Se distance 2.95 Å, formation energy -7.43 eV per formula unit
- TlErP2Se6: a 6.695 Å, b 7.464 Å, c 10.145 Å, β 91.4 °, volume per formula unit 253.4 Å³, X–Se distance 2.92 Å, formation energy -7.37 eV per formula unit

---

# Isostructural Tm4ZCd, Z = Ni, Pd and Pt, F-43m (No. 216) (±0.05 eV/atom)

| compound | a (Å) | volume per formula unit (Å³) | Z–Tm distance (Å) | energy of formation (eV/atom) |
| --- | --- | --- | --- | --- |
| Tm4NiCd | 13.232 | 144.8 | 2.74 | -0.312 |
| Tm4PdCd | 13.404 | 150.5 | 2.81 | -0.472 |
| Tm4PtCd | 13.408 | 150.6 | 2.79 | -0.613 |

---

# Isostructural Tm5Q3, Q = Ga, In and Tl, P6_3/mcm (No. 193) (±5 kJ/mol per atom)

| compound | a (Å) | c (Å) | Q–Tm distance (Å) | formation energy (kJ/mol) |
| --- | --- | --- | --- | --- |
| Tm5Ga3 | 8.463 | 6.306 | 2.95 | −434 |
| Tm5In3 | 8.887 | 6.395 | 3.10 | −373 |
| Tm5Tl3 | 8.855 | 6.468 | 3.08 | −360 |

---

# Isostructural Tm5M3, M = Si, Ge, Sn and Pb, P6_3/mcm (No. 193) (±1.2 kcal/mol per atom)

- Tm5Si3: a 8.258 Å, c 6.181 Å, volume per formula unit 182.5 Å³, formation energy from the elements -141 kcal/mol
- Tm5Ge3: a 8.306 Å, c 6.232 Å, volume per formula unit 186.2 Å³, formation energy from the elements -166 kcal/mol
- Tm5Sn3: a 8.760 Å, c 6.380 Å, volume per formula unit 212.0 Å³, formation energy from the elements -154 kcal/mol
- Tm5Pb3: a 8.823 Å, c 6.435 Å, volume per formula unit 216.9 Å³, formation energy from the elements -128 kcal/mol